## Solid-state reactions, energies at 0 K (computed)

Cs2O + BaF2 = 2 CsF + BaO   -1.14 ± 0.1 eV
2 CdSe + ZrI4 = 2 CdI2 + ZrSe2   -0.65 ± 0.3 eV
CaF2 + SrS = CaS + SrF2   0.05 ± 0.11 eV

2 Cs2O + ZrCl4 → 4 CsCl + ZrO2   -12.53 ± 0.18 eV
BeCl2 + MgO → BeO + MgCl2   -1.55 ± 0.08 eV
3 BaO + 2 NdCl3 → 3 BaCl2 + Nd2O3   -6.92 ± 0.2 eV
Sc2Se3 + Y2O3 → Sc2O3 + Y2Se3   -1.12 ± 0.3 eV

Cs2O + ZnI2 ⟶ 2 CsI + ZnO   −492 ± 10 kJ/mol
3 Li2S + Y2Te3 ⟶ 3 Li2Te + Y2S3   −66 ± 40 kJ/mol
Be3N2 + Al2S3 ⟶ 3 BeS + 2 AlN   −163 ± 30 kJ/mol
Ag2Se + CdF2 ⟶ 2 AgF + CdSe   193 ± 17 kJ/mol
4 NaF + ZrBr4 ⟶ 4 NaBr + ZrF4   −337 ± 9 kJ/mol
3 K2O + 2 NdF3 ⟶ 6 KF + Nd2O3   −766 ± 30 kJ/mol

## Relaxed crystal structures (±0.04 eV per atom)

### CsPrS2O12
Space group P-1 (No. 2), 64 atoms in the conventional cell
Cell: a = 6.467 Å, b = 8.419 Å, c = 19.047 Å, α = 86.67 °, β = 87.87 °, γ = 89.24 °
Cs ×2 at 0.7229 0.6853 0.2161; neighbours 12 O at 2.98–3.82 Å
Cs ×2 at 0.2465 0.8252 0.7012; neighbours 11 O at 3.07–3.69 Å
Pr ×2 at 0.2160 0.0578 0.1226; neighbours 9 O at 2.34–3.00 Å
Pr ×2 at 0.7590 0.4741 0.6246; neighbours 9 O at 2.35–2.88 Å
S ×2 at 0.2496 0.9282 0.2790; neighbours 4 O at 1.45–1.49 Å
S ×2 at 0.7843 0.5664 0.7787; neighbours 4 O at 1.44–1.50 Å
S ×2 at 0.7754 0.0703 0.0662; neighbours 4 O at 1.47 Å
S ×2 at 0.2120 0.4717 0.5721; neighbours 4 O at 1.46–1.48 Å
O ×2 at 0.2191 0.0351 0.3352; neighbours 1 S at 1.45 Å, 2 Cs at 3.30–3.69 Å
O ×2 at 0.7716 0.4381 0.8319; neighbours 1 S at 1.44 Å, 2 Cs at 3.52–3.54 Å
O ×2 at 0.2934 0.7642 0.3069; neighbours 1 S at 1.48 Å, 1 Pr at 2.35 Å, 1 Cs at 3.30 Å
O ×2 at 0.8191 0.7205 0.8091; neighbours 1 S at 1.47 Å, 1 Pr at 2.34 Å, 1 Cs at 3.47 Å
O ×2 at 0.0653 0.9292 0.2340; neighbours 1 S at 1.49 Å, 1 Pr at 2.50 Å, 2 Cs at 3.08–3.14 Å
O ×2 at 0.9577 0.5400 0.7261; neighbours 1 S at 1.50 Å, 1 Pr at 2.45 Å, 2 Cs at 2.98–3.07 Å
O ×2 at 0.4235 0.9771 0.2294; neighbours 1 S at 1.49 Å, 1 Pr at 2.53 Å, 2 Cs at 3.10–3.12 Å
O ×2 at 0.5971 0.5778 0.7350; neighbours 1 S at 1.49 Å, 1 Pr at 2.51 Å, 2 Cs at 3.12 Å
O ×2 at 0.5748 0.1098 0.0995; neighbours 1 S at 1.47 Å, 1 Pr at 2.39 Å
O ×2 at 0.3919 0.4787 0.6170; neighbours 1 S at 1.47 Å, 1 Pr at 2.38 Å, 2 Cs at 3.45–3.51 Å
O ×2 at 0.7428 0.0307 0.9931; neighbours 1 S at 1.47 Å, 1 Pr at 2.37 Å
O ×2 at 0.2826 0.4592 0.4988; neighbours 1 S at 1.46 Å, 1 Pr at 2.41 Å
O ×2 at 0.9194 0.2036 0.0687; neighbours 1 S at 1.47 Å, 1 Pr at 2.48 Å
O ×2 at 0.0826 0.3345 0.5964; neighbours 1 S at 1.48 Å, 1 Pr at 2.44 Å, 1 Cs at 3.82 Å
O ×2 at 0.8733 0.9337 0.1050; neighbours 1 S at 1.48 Å, 1 Pr at 2.50 Å, 1 Cs at 3.03 Å
O ×2 at 0.0820 0.6159 0.5801; neighbours 1 S at 1.48 Å, 1 Pr at 2.52 Å, 1 Cs at 3.20 Å
O ×2 at 0.3386 0.3646 0.0457; neighbours 1 O at 1.27 Å, 1 Pr at 3.00 Å
O ×2 at 0.6607 0.2223 0.5360; neighbours 1 O at 1.27 Å, 1 Pr at 2.88 Å
O ×2 at 0.4108 0.7764 0.0901; neighbours 1 Pr at 2.76 Å, 1 Cs at 3.24 Å
O ×2 at 0.6726 0.7799 0.5768; neighbours 1 Pr at 2.74 Å, 1 Cs at 3.60 Å
O ×2 at 0.8490 0.6139 0.0460; neighbours 1 O at 1.26 Å, 1 Cs at 3.40 Å
O ×2 at 0.2102 0.9562 0.5293; neighbours 1 O at 1.25 Å, 1 Cs at 3.41 Å
O ×2 at 0.2712 0.4504 0.9942; neighbours 2 O at 1.26 Å
O ×2 at 0.8081 0.1256 0.5231; neighbours 2 O at 1.25–1.27 Å
Volume 258.6 Å³ per formula unit, formation energy -23.89 eV per formula unit

### CsPrS2O8
Space group Pnna (No. 52), 48 atoms in the conventional cell
Cell: a = 9.542 Å, b = 13.811 Å, c = 5.448 Å
Cs ×4 at 0.0769 0.7500 0.2500; neighbours 14 O at 3.12–3.55 Å
Pr ×4 at 0.2500 0.0000 0.6781; neighbours 10 O at 2.44–3.31 Å
S ×8 at 0.4143 0.9141 0.2373; neighbours 4 O at 1.47 Å
O ×8 at 0.4041 0.0177 0.3032; neighbours 1 S at 1.48 Å, 2 Pr at 2.53–3.31 Å, 1 Cs at 3.23 Å
O ×8 at 0.5627 0.8849 0.2243; neighbours 1 S at 1.47 Å, 1 Pr at 2.45 Å, 2 Cs at 3.19–3.42 Å
O ×8 at 0.3420 0.8599 0.4345; neighbours 1 S at 1.48 Å, 1 Pr at 2.51 Å, 2 Cs at 3.12–3.21 Å
O ×8 at 0.3473 0.8960 0.9988; neighbours 1 S at 1.47 Å, 1 Pr at 2.44 Å, 2 Cs at 3.27–3.55 Å
Volume 179.5 Å³ per formula unit, formation energy -28.56 eV per formula unit

### CsPuO3
Space group P4/mbm (No. 127), 10 atoms in the conventional cell
Cell: a = 6.202 Å, c = 4.351 Å
Cs ×2 at 0.5000 0.5000 0.5000; neighbours 12 O at 3.10 Å
Pu ×2 at 0.0000 0.5000 0.0000; neighbours 6 O at 1.98–2.40 Å
O ×2 at 0.0000 0.5000 0.5000; neighbours 2 Pu at 2.18 Å, 4 Cs at 3.10 Å
O ×4 at 0.2740 0.7740 0.0000; neighbours 2 Pu at 1.98–2.40 Å, 4 Cs at 3.10 Å
Volume 83.7 Å³ per formula unit, formation energy -13.76 eV per formula unit
Same arrangement of atoms: KCuF3, TlPuO3, SrCoO3

Cs2TiSi6O15
Space group C2/c (No. 15), 96 atoms in the conventional cell
Cell: a = 13.455 Å, b = 7.351 Å, c = 15.007 Å, β = 108.31 °
Cs ×8 at 0.6169 0.7435 0.9014
Ti ×4 at 0.7500 0.7500 0.5000
Si ×8 at 0.1727 0.4011 0.6746
Si ×8 at 0.3451 0.5121 0.8643
Si ×8 at 0.5008 0.2179 0.6476
O ×8 at 0.5755 0.0392 0.6608
O ×8 at 0.2520 0.4203 0.7807
O ×8 at 0.0543 0.8795 0.6048
O ×8 at 0.3873 0.8258 0.0799
O ×4 at 0.5000 0.2863 0.7500
O ×8 at 0.7689 0.5863 0.4021
O ×8 at 0.1925 0.0447 0.5467
O ×8 at 0.6191 0.2997 0.1740
Volume 352.3 Å³ per formula unit, formation energy -74.84 eV per formula unit

Cs2USi6O15
Space group Cmc2_1 (No. 36), 96 atoms in the conventional cell
Cell: a = 7.280 Å, b = 16.456 Å, c = 13.358 Å
Cs ×4 at 0.0000 0.3879 0.1735
Cs ×4 at 0.0000 0.2679 0.8629
U ×4 at 0.0000 0.1263 0.5224
Si ×4 at 0.0000 0.1399 0.2441
Si ×8 at 0.2079 0.3109 0.5902
Si ×8 at 0.7829 0.4561 0.4476
Si ×4 at 0.5000 0.4568 0.2703
O ×4 at 0.0000 0.1549 0.3611
O ×8 at 0.1787 0.1831 0.1945
O ×4 at 0.0000 0.0444 0.2151
O ×8 at 0.2212 0.2216 0.5451
O ×8 at 0.2830 0.3764 0.5097
O ×4 at 0.0000 0.3357 0.6222
O ×8 at 0.2339 0.0381 0.5045
O ×4 at 0.0000 0.4473 0.4225
O ×8 at 0.6832 0.4493 0.3390
O ×4 at 0.5000 0.3857 0.1899
Volume 400.1 Å³ per formula unit, formation energy -76.12 eV per formula unit

Cs2ZnSi5O12
Space group Pbca (No. 61), 160 atoms in the conventional cell
Cell: a = 13.517 Å, b = 13.759 Å, c = 13.537 Å
Cs ×8 at 0.6303 0.8603 0.8463
Cs ×8 at 0.8810 0.6048 0.6066
Zn ×8 at 0.6263 0.8352 0.5603
Si ×8 at 0.6754 0.5784 0.8473
Si ×8 at 0.5967 0.6169 0.6300
Si ×8 at 0.9093 0.8728 0.8223
Si ×8 at 0.8791 0.6684 0.8988
Si ×8 at 0.8498 0.9049 0.6055
O ×8 at 0.6075 0.6361 0.9212
O ×8 at 0.5176 0.8857 0.6383
O ×8 at 0.6025 0.5103 0.5785
O ×8 at 0.8508 0.7775 0.8659
O ×8 at 0.9796 0.6354 0.8438
O ×8 at 0.9074 0.8626 0.7025
O ×8 at 0.6547 0.6115 0.7345
O ×8 at 0.7341 0.9087 0.6182
O ×8 at 0.8358 0.9608 0.8550
O ×8 at 0.7946 0.5939 0.8631
O ×8 at 0.6436 0.6963 0.5609
O ×8 at 0.8891 0.8322 0.5176
Volume 314.7 Å³ per formula unit, formation energy -59.28 eV per formula unit

Cs2ZrSi3O9
Space group P6_3/m (No. 176), 30 atoms in the conventional cell
Cell: a = 7.182 Å, c = 10.261 Å
Cs ×4 at 0.6667 0.3333 0.9366
Zr ×2 at 0.0000 0.0000 0.0000
Si ×6 at 0.7605 0.1491 0.2500
O ×12 at 0.2043 0.9456 0.8825
O ×6 at 0.0940 0.5868 0.7500
Volume 229.2 Å³ per formula unit, formation energy -48.06 eV per formula unit

Cs2ZrSi6O15
Space group C2/m (No. 12), 144 atoms in the conventional cell
Cell: a = 26.469 Å, b = 7.498 Å, c = 11.529 Å, β = 107.56 °
Cs ×4 at 0.3954 0.5000 0.8701
Cs ×4 at 0.0755 0.5000 0.5094
Cs ×4 at 0.2482 0.0000 0.1354
Zr ×2 at 0.5000 0.5000 0.5000
Zr ×4 at 0.3189 0.0000 0.8611
Si ×8 at 0.3732 0.1984 0.1320
Si ×4 at 0.3183 0.5000 0.2355
Si ×4 at 0.3631 0.5000 0.5054
Si ×8 at 0.3060 0.8021 0.5954
Si ×8 at 0.0113 0.1964 0.7683
Si ×4 at 0.4569 0.0000 0.8675
O ×4 at 0.3174 0.5000 0.3748
O ×8 at 0.3339 0.1971 0.9967
O ×4 at 0.4214 0.5000 0.4953
O ×8 at 0.1487 0.1766 0.7801
O ×8 at 0.1957 0.2966 0.2674
O ×4 at 0.2500 0.2500 0.5000
O ×4 at 0.3778 0.0000 0.1936
O ×8 at 0.0684 0.7624 0.8675
O ×8 at 0.4670 0.1727 0.7919
O ×8 at 0.3529 0.3261 0.5797
O ×4 at 0.2398 0.0000 0.8578
O ×4 at 0.1782 0.5000 0.4407
O ×4 at 0.0058 0.0000 0.1964
O ×4 at 0.1021 0.5000 0.1275
O ×8 at 0.0136 0.2028 0.6320
O ×2 at 0.5000 0.0000 0.0000
Volume 363.6 Å³ per formula unit, formation energy -76.80 eV per formula unit

CsSmO3
Space group Pm-3m (No. 221), 5 atoms in the conventional cell
Cell: a = 4.500 Å
Cs ×1 at 0.0000 0.0000 0.0000
Sm ×1 at 0.5000 0.5000 0.5000
O ×3 at 0.5000 0.5000 0.0000
Volume 91.2 Å³ per formula unit, formation energy -9.93 eV per formula unit

## Mixtures of solids and their lowest-energy products at 0 K

Cs2O + 2 B2O3 = CsB3O5 + CsBO2
Formation energies (kcal/mol): Cs2O -81.1; B2O3 -309.5; CsB3O5 -564.2; CsBO2 -235.0.
ΔE = 1×(-564.2) + 1×(-235.0) − 1×(-81.1) − 2×(-309.5) ≈ -99 ± 5 kcal/mol

EuS + Ho2S3 = EuHo2S4
Formation energies (kcal/mol): EuS -114.3; Ho2S3 -276.0; EuHo2S4 -396.5.
ΔE = 1×(-396.5) − 1×(-114.3) − 1×(-276.0) ≈ -6 ± 4 kcal/mol

SrCl2 + Tc: no products of lower energy found

40 MoTe2 + 40 Ce = 37 Mo + 4 Ce10Te19 + Mo3Te4
Formation energies (kcal/mol): MoTe2 -23.6; Ce 0.0; Mo 0.0; Ce10Te19 -1068.9; Mo3Te4 -48.3.
ΔE = 37×(0.0) + 4×(-1068.9) + 1×(-48.3) − 40×(-23.6) − 40×(0.0) ≈ -3380 ± 40 kcal/mol